Crystal structure (calculated, from a machine-learned potential, ±0.05 eV per atom)

NbMn2
Space group P6_3/mmc (No. 194), 12 atoms in the conventional cell
Cell: a = 4.851 Å, c = 7.934 Å
Mn ×6; neighbours 6 Mn at 2.36–2.49 Å, 6 Nb at 2.83 Å
Mn ×2; neighbours 6 Mn at 2.45 Å, 6 Nb at 2.84 Å
Nb ×4; neighbours 12 Mn at 2.83 Å, 4 Nb at 2.97 Å
Volume 40.4 Å³ per formula unit, formation energy -0.46 eV per formula unit
Same arrangement of atoms: PrRe2, Mg2Eu, HoFe2, MgZn2